Crystal structures (computed, machine-learned potential, ±0.9 kcal/mol per atom)

### ThTi2O6
Space group C2/c (No. 15), 36 atoms in the conventional cell
Cell: a = 10.760 Å, b = 8.542 Å, c = 5.181 Å, β = 115.24 °
Th ×4 at 0.0000 0.1884 0.7500
Ti ×8 at 0.2299 0.5820 0.9388
O ×8 at 0.8597 0.2580 0.9687
O ×8 at 0.1384 0.5899 0.5298
O ×8 at 0.6365 0.5402 0.1551
Volume 107.7 Å³ per formula unit, formation energy -748 kcal/mol

---

### InI2
Space group Pnna (No. 52), 24 atoms in the conventional cell
Cell: a = 8.317 Å, b = 10.812 Å, c = 11.023 Å
In ×4 at 0.2500 0.5000 0.6770
In ×4 at 0.6588 0.7500 0.7500
I ×8 at 0.5093 0.4522 0.8200
I ×8 at 0.3437 0.6970 0.5420
Volume 123.9 Å³ per formula unit, formation energy -41 kcal/mol

---

### Ba2AuC2O2
Space group P-1 (No. 2), 7 atoms in the conventional cell
Cell: a = 4.195 Å, b = 4.198 Å, c = 7.294 Å, α = 85.82 °, β = 86.56 °, γ = 89.18 °
Ba ×2 at 0.5275 0.5336 0.7485
Au ×1 at 0.0000 0.0000 0.0000
C ×2 at 0.9176 0.9168 0.4516
O ×1 at 0.5000 0.0000 0.0000
O ×1 at 0.0000 0.5000 0.0000
Volume 127.9 Å³ per formula unit, formation energy -148 kcal/mol